Crystal structures (computed, from a machine-learned potential, ±0.05 eV per atom)

Mg2TiIr5B2
Space group P4/mbm (No. 127), 20 atoms in the conventional cell
Cell: a = 9.431 Å, c = 2.937 Å
Mg ×4 at 0.8232 0.3232 0.0000; neighbours 1 B at 2.66 Å, 10 Ir at 2.78–2.94 Å, 2 Mg at 2.94 Å, 2 Ti at 3.47 Å
Ti ×2 at 0.5000 0.5000 0.0000; neighbours 8 Ir at 2.60 Å, 2 Ti at 2.94 Å, 4 Mg at 3.47 Å
B ×4 at 0.6234 0.1234 0.0000; neighbours 6 Ir at 2.16–2.21 Å, 1 Mg at 2.66 Å
Ir ×2 at 0.5000 0.0000 0.5000; neighbours 4 B at 2.21 Å, 6 Ir at 2.76–2.94 Å, 4 Mg at 2.78 Å
Ir ×8 at 0.7163 0.5713 0.5000; neighbours 2 B at 2.16 Å, 2 Ti at 2.60 Å, 6 Ir at 2.76–3.04 Å, 4 Mg at 2.82–2.94 Å
Volume 130.6 Å³ per formula unit, formation energy -5.40 eV per formula unit
Same arrangement of atoms: Mg2CrIr5B2, Mg2FeIr5B2, Mg2MnIr5B2, Mg2CoIr5B2

Fe2OF3
Space group Amm2 (No. 38), 36 atoms in the conventional cell
Cell: a = 9.178 Å, b = 6.797 Å, c = 6.540 Å
Fe ×2 at 0.5000 0.5000 0.4645; neighbours 1 O at 1.92 Å, 5 F at 2.08 Å
Fe ×4 at 0.8328 0.5000 0.5241; neighbours 1 O at 1.93 Å, 5 F at 2.06–2.09 Å
Fe ×4 at 0.3334 0.5000 0.9987; neighbours 2 O at 1.90 Å, 4 F at 1.99–2.08 Å
Fe ×2 at 0.0000 0.5000 0.9760; neighbours 2 O at 1.87 Å, 4 F at 1.99–2.15 Å
O ×4 at 0.1700 0.5000 0.8188; neighbours 3 Fe at 1.87–1.93 Å
O ×2 at 0.5000 0.5000 0.1706; neighbours 3 Fe at 1.90–1.92 Å
F ×8 at 0.6663 0.7933 0.9954; neighbours 3 Fe at 1.99–2.08 Å
F ×4 at 0.0000 0.7914 0.0116; neighbours 3 Fe at 1.99–2.09 Å
F ×2 at 0.5000 0.5000 0.7825; neighbours 3 Fe at 2.08 Å
F ×4 at 0.8347 0.5000 0.2092; neighbours 3 Fe at 2.06–2.15 Å
Volume 68.0 Å³ per formula unit, formation energy -13.49 eV per formula unit